# Relaxed crystal structures (computed, ±1.2 kcal/mol per atom)

Ca2ZnAl
Space group Amm2 (No. 38), 8 atoms in the conventional cell
Cell: a = 3.616 Å, b = 7.606 Å, c = 7.350 Å
Ca ×4 at 0.0000 0.7624 0.1227; neighbours 4 Zn at 3.15–3.27 Å, 4 Al at 3.17–3.24 Å, 6 Ca at 3.62–3.99 Å
Al ×2 at 0.5000 0.5000 0.3515; neighbours 8 Ca at 3.17–3.24 Å
Zn ×2 at 0.5000 0.5000 0.9005; neighbours 8 Ca at 3.15–3.27 Å
Volume 101.1 Å³ per formula unit, formation energy -17 kcal/mol

---

Ca2Zn16Al
Space group R3m (No. 160), 57 atoms in the conventional cell
Cell: a = 9.039 Å, c = 13.181 Å
Ca ×3 at 0.3333 0.6667 0.3286; neighbours 19 Zn at 3.13–3.44 Å, 1 Ca at 4.26 Å
Ca ×3 at 0.3333 0.6667 0.0054; neighbours 1 Al at 3.18 Å, 18 Zn at 3.18–3.47 Å, 1 Ca at 4.26 Å
Al ×3 at 0.3333 0.6667 0.7640; neighbours 13 Zn at 2.60–2.99 Å, 1 Ca at 3.18 Å
Zn ×9 at 0.6597 0.8299 0.1798; neighbours 8 Zn at 2.58–2.75 Å, 1 Al at 2.88 Å, 3 Ca at 3.22–3.44 Å
Zn ×9 at 0.0069 0.5035 0.1541; neighbours 9 Zn at 2.58–2.86 Å, 3 Ca at 3.22–3.44 Å
Zn ×18 at 0.3684 0.0350 0.3333; neighbours 9 Zn at 2.59–3.00 Å, 1 Al at 2.99 Å, 2 Ca at 3.18 Å
Zn ×9 at 0.4992 0.5008 0.5001; neighbours 9 Zn at 2.59–2.74 Å, 1 Al at 2.78 Å, 2 Ca at 3.44–3.47 Å
Zn ×3 at 0.3333 0.6667 0.5664; neighbours 1 Al at 2.60 Å, 12 Zn at 2.74–3.00 Å, 1 Ca at 3.13 Å
Volume 310.9 Å³ per formula unit, formation energy -72 kcal/mol

---

CaZn2Al2
Space group I4/mmm (No. 139), 10 atoms in the conventional cell
Cell: a = 4.099 Å, c = 11.459 Å
Ca ×2 at 0.0000 0.0000 0.0000; neighbours 8 Zn at 3.15 Å, 8 Al at 3.52 Å, 4 Ca at 4.10 Å
Al ×4 at 0.0000 0.5000 0.7500; neighbours 4 Zn at 2.62 Å, 4 Al at 2.90 Å, 4 Ca at 3.52 Å
Zn ×4 at 0.5000 0.5000 0.8919; neighbours 1 Zn at 2.48 Å, 4 Al at 2.62 Å, 4 Ca at 3.15 Å
Volume 96.2 Å³ per formula unit, formation energy -31 kcal/mol

---

CdAl2Cl8
Space group Pc (No. 7), 22 atoms in the conventional cell
Cell: a = 7.000 Å, b = 6.468 Å, c = 12.736 Å, β = 92.88 °
Al ×2 at 0.4382 0.9387 0.4565; neighbours 4 Cl at 2.08–2.18 Å
Al ×2 at 0.8510 0.4334 0.7592; neighbours 4 Cl at 2.08–2.18 Å
Cd ×2 at 0.9989 0.7509 0.5002; neighbours 6 Cl at 2.59–2.69 Å
Cl ×2 at 0.4647 0.9120 0.8136; neighbours 1 Al at 2.08 Å
Cl ×2 at 0.3420 0.6225 0.4398; neighbours 1 Al at 2.16 Å, 1 Cd at 2.69 Å
Cl ×2 at 0.6983 0.9466 0.5570; neighbours 1 Al at 2.17 Å, 1 Cd at 2.59 Å
Cl ×2 at 0.8395 0.4270 0.4144; neighbours 1 Al at 2.18 Å, 1 Cd at 2.59 Å
Cl ×2 at 0.2139 0.0737 0.5469; neighbours 1 Al at 2.18 Å, 1 Cd at 2.62 Å
Cl ×2 at 0.9474 0.1242 0.7992; neighbours 1 Al at 2.16 Å, 1 Cd at 2.69 Å
Cl ×2 at 0.5931 0.4409 0.6714; neighbours 1 Al at 2.08 Å
Cl ×2 at 0.0815 0.5870 0.6828; neighbours 1 Al at 2.17 Å, 1 Cd at 2.60 Å
Volume 288.0 Å³ per formula unit, formation energy -432 kcal/mol